# Crystal structures (computed, ±0.05 eV per atom)

Eu2Ge2O7
Space group P4_12_12 (No. 92), 44 atoms in the conventional cell
Cell: a = 6.883 Å, c = 12.528 Å
Eu ×8; neighbours 7 O at 2.25–2.60 Å
Ge ×8; neighbours 4 O at 1.73–1.78 Å
O ×8; neighbours 1 Ge at 1.73 Å, 2 Eu at 2.29–2.32 Å
O ×8; neighbours 1 Ge at 1.78 Å, 3 Eu at 2.32–2.60 Å
O ×4; neighbours 2 Ge at 1.77 Å
O ×8; neighbours 1 Ge at 1.73 Å, 2 Eu at 2.25–2.42 Å
Volume 148.4 Å³ per formula unit, formation energy -30.30 eV per formula unit

---

Pb14As2Cl4O17
Space group C2/c (No. 15), 148 atoms in the conventional cell
Cell: a = 12.617 Å, b = 22.374 Å, c = 11.203 Å, β = 118.61 °
As ×8; neighbours 4 O at 1.68–1.70 Å
Pb ×8; neighbours 4 O at 2.26–2.82 Å, 3 Cl at 2.99–3.30 Å
Pb ×8; neighbours 3 O at 2.23–2.46 Å, 3 Cl at 3.27–3.41 Å
Pb ×8; neighbours 5 O at 2.24–2.81 Å
Pb ×8; neighbours 3 O at 2.21–2.35 Å, 3 Cl at 3.10–3.45 Å
Pb ×8; neighbours 4 O at 2.35–2.45 Å, 4 Cl at 3.25–3.38 Å
Pb ×8; neighbours 5 O at 2.23–2.80 Å
Pb ×8; neighbours 6 O at 2.20–2.94 Å
Cl ×8; neighbours 8 Pb at 3.25–3.41 Å
Cl ×8; neighbours 5 Pb at 2.99–3.45 Å
O ×8; neighbours 4 Pb at 2.24–2.45 Å
O ×8; neighbours 1 As at 1.68 Å, 2 Pb at 2.33–2.92 Å
O ×8; neighbours 1 As at 1.70 Å, 3 Pb at 2.46–2.75 Å
O ×8; neighbours 4 Pb at 2.23–2.43 Å
O ×4; neighbours 4 Pb at 2.23–2.37 Å
O ×4; neighbours 4 Pb at 2.20–2.35 Å
O ×4; neighbours 4 Pb at 2.26–2.46 Å
O ×8; neighbours 1 As at 1.68 Å, 4 Pb at 2.80–2.94 Å
O ×8; neighbours 4 Pb at 2.21–2.40 Å
O ×8; neighbours 1 As at 1.70 Å, 3 Pb at 2.35–2.82 Å
Volume 694.1 Å³ per formula unit, formation energy -48.63 eV per formula unit

---

Li2Fe2Mo3O12
Space group Pbcn (No. 60), 76 atoms in the conventional cell
Cell: a = 12.842 Å, b = 9.503 Å, c = 9.276 Å
Li ×8; neighbours 4 O at 1.93–1.98 Å
Fe ×8; neighbours 6 O at 2.06–2.16 Å
Mo ×8; neighbours 4 O at 1.74–1.78 Å
Mo ×4; neighbours 4 O at 1.74–1.79 Å
O ×8; neighbours 1 Mo at 1.77 Å, 1 Li at 1.96 Å, 1 Fe at 2.09 Å
O ×8; neighbours 1 Mo at 1.74 Å, 1 Fe at 2.08 Å
O ×8; neighbours 1 Mo at 1.74 Å, 1 Fe at 2.06 Å
O ×8; neighbours 1 Mo at 1.77 Å, 1 Li at 1.93 Å, 1 Fe at 2.16 Å
O ×8; neighbours 1 Mo at 1.79 Å, 1 Li at 1.98 Å, 1 Fe at 2.09 Å
O ×8; neighbours 1 Mo at 1.78 Å, 1 Li at 1.95 Å, 1 Fe at 2.14 Å
Volume 283.0 Å³ per formula unit, formation energy -37.73 eV per formula unit

---

Na9Ni7O16
Space group P-1 (No. 2), 32 atoms in the conventional cell
Cell: a = 6.822 Å, b = 6.901 Å, c = 7.835 Å, α = 65.73 °, β = 77.12 °, γ = 69.37 °
Na ×2; neighbours 6 O at 2.23–2.48 Å
Na ×2; neighbours 6 O at 2.22–2.35 Å
Na ×2; neighbours 6 O at 2.30–2.39 Å
Na ×2; neighbours 6 O at 2.25–2.39 Å
Na ×1; neighbours 6 O at 2.18–2.20 Å
Ni ×2; neighbours 6 O at 1.91–2.10 Å
Ni ×2; neighbours 6 O at 1.92–2.13 Å
Ni ×2; neighbours 6 O at 1.90–1.93 Å
Ni ×1; neighbours 6 O at 1.87–2.06 Å
O ×2; neighbours 2 Ni at 1.91 Å, 4 Na at 2.20–2.39 Å
O ×2; neighbours 3 Ni at 1.90–2.13 Å, 3 Na at 2.31 Å
O ×2; neighbours 3 Ni at 1.90–2.10 Å, 3 Na at 2.26–2.39 Å
O ×2; neighbours 3 Ni at 1.92–1.96 Å, 3 Na at 2.35–2.48 Å
O ×2; neighbours 3 Ni at 1.91–2.06 Å, 3 Na at 2.35–2.38 Å
O ×2; neighbours 2 Ni at 1.91–1.93 Å, 4 Na at 2.20–2.38 Å
O ×2; neighbours 3 Ni at 1.87–2.08 Å, 3 Na at 2.26–2.30 Å
O ×2; neighbours 2 Ni at 1.93 Å, 4 Na at 2.18–2.42 Å
Volume 313.4 Å³ per formula unit, formation energy -44.04 eV per formula unit

---

LiFeP4O12
Space group P2_1/c (No. 14), 72 atoms in the conventional cell
Cell: a = 7.110 Å, b = 9.026 Å, c = 15.485 Å, β = 116.50 °
Li ×4; neighbours 3 O at 1.88–1.98 Å
Fe ×4; neighbours 6 O at 1.96–2.08 Å
P ×4; neighbours 4 O at 1.48–1.59 Å
P ×4; neighbours 4 O at 1.46–1.61 Å
P ×4; neighbours 4 O at 1.49–1.60 Å
P ×4; neighbours 4 O at 1.47–1.58 Å
O ×4; neighbours 1 P at 1.49 Å, 1 Fe at 2.01 Å
O ×4; neighbours 1 P at 1.49 Å, 1 Fe at 1.96 Å
O ×4; neighbours 1 P at 1.48 Å, 2 Li at 1.97 Å
O ×4; neighbours 2 P at 1.60 Å
O ×4; neighbours 2 P at 1.57 Å
O ×4; neighbours 2 P at 1.59–1.61 Å
O ×4; neighbours 1 P at 1.46 Å, 1 Li at 1.88 Å
O ×4; neighbours 2 P at 1.58 Å
O ×4; neighbours 1 P at 1.47 Å, 1 Fe at 1.99 Å
O ×4; neighbours 1 P at 1.49 Å, 1 Fe at 2.08 Å
O ×4; neighbours 1 P at 1.49 Å, 1 Fe at 2.05 Å
O ×4; neighbours 1 P at 1.49 Å, 1 Fe at 1.98 Å
Volume 222.3 Å³ per formula unit, formation energy -42.17 eV per formula unit

---

Fe2OF3
Space group Pm (No. 6), 30 atoms in the conventional cell
Cell: a = 4.710 Å, b = 3.076 Å, c = 23.487 Å, β = 91.23 °
Fe ×1; neighbours 2 O at 1.87 Å, 4 F at 1.98–2.15 Å
Fe ×1; neighbours 1 O at 1.95 Å, 5 F at 2.01–2.09 Å
Fe ×1; neighbours 2 O at 1.87 Å, 4 F at 1.97–2.14 Å
Fe ×1; neighbours 2 O at 1.87 Å, 4 F at 1.98–2.14 Å
Fe ×1; neighbours 2 O at 1.87 Å, 4 F at 1.98–2.14 Å
Fe ×1; neighbours 2 O at 1.87 Å, 4 F at 1.97–2.15 Å
Fe ×1; neighbours 1 O at 1.94 Å, 5 F at 2.01–2.10 Å
Fe ×1; neighbours 1 O at 1.94 Å, 5 F at 2.03–2.09 Å
Fe ×1; neighbours 1 O at 1.94 Å, 5 F at 2.04–2.09 Å
Fe ×1; neighbours 1 O at 1.95 Å, 5 F at 2.04–2.09 Å
O ×1; neighbours 3 Fe at 1.87–1.94 Å
O ×1; neighbours 3 Fe at 1.87–1.94 Å
O ×1; neighbours 3 Fe at 1.87–1.95 Å
O ×1; neighbours 3 Fe at 1.87–1.94 Å
O ×1; neighbours 3 Fe at 1.87–1.95 Å
F ×1; neighbours 3 Fe at 1.97–2.09 Å
F ×1; neighbours 3 Fe at 2.01–2.15 Å
F ×1; neighbours 3 Fe at 1.99–2.09 Å
F ×1; neighbours 3 Fe at 1.99–2.09 Å
F ×1; neighbours 3 Fe at 1.99–2.09 Å
F ×1; neighbours 3 Fe at 2.01–2.08 Å
F ×1; neighbours 3 Fe at 1.97–2.10 Å
F ×1; neighbours 3 Fe at 1.98–2.09 Å
F ×1; neighbours 3 Fe at 1.98–2.09 Å
F ×1; neighbours 3 Fe at 1.98–2.09 Å
F ×1; neighbours 3 Fe at 2.02–2.15 Å
F ×1; neighbours 3 Fe at 2.01–2.08 Å
F ×1; neighbours 3 Fe at 2.03–2.14 Å
F ×1; neighbours 3 Fe at 2.04–2.14 Å
F ×1; neighbours 3 Fe at 2.04–2.14 Å
Volume 68.0 Å³ per formula unit, formation energy -13.57 eV per formula unit

---

Li4Ti11O24
Space group P1 (No. 1), 39 atoms in the conventional cell
Cell: a = 4.943 Å, b = 8.806 Å, c = 9.512 Å, α = 89.93 °, β = 89.86 °, γ = 89.93 °
Li ×1; neighbours 6 O at 1.96–2.22 Å
Li ×1; neighbours 4 O at 1.81–2.03 Å
Li ×1; neighbours 4 O at 1.81–2.00 Å
Li ×1; neighbours 4 O at 1.82–2.02 Å
Ti ×1; neighbours 6 O at 1.89–2.01 Å, 1 Ti at 2.89 Å
Ti ×1; neighbours 6 O at 1.90–2.03 Å
Ti ×1; neighbours 6 O at 1.90–2.01 Å, 1 Ti at 2.89 Å
Ti ×1; neighbours 6 O at 1.87–2.14 Å
Ti ×1; neighbours 6 O at 1.87–2.06 Å
Ti ×1; neighbours 6 O at 1.86–2.09 Å, 1 Ti at 2.90 Å
Ti ×1; neighbours 6 O at 1.89–2.05 Å, 1 Ti at 2.90 Å
Ti ×1; neighbours 6 O at 1.92–2.04 Å
Ti ×1; neighbours 6 O at 1.82–2.07 Å, 1 Ti at 2.88 Å
Ti ×1; neighbours 6 O at 1.83–2.09 Å, 1 Ti at 2.88 Å
Ti ×1; neighbours 6 O at 1.87–2.05 Å
O ×1; neighbours 2 Ti at 1.82–1.92 Å, 1 Li at 1.96 Å
O ×1; neighbours 3 Ti at 1.87–2.04 Å
O ×1; neighbours 3 Ti at 1.92–2.04 Å
O ×1; neighbours 3 Ti at 1.90–2.05 Å
O ×1; neighbours 3 Ti at 1.89–2.09 Å
O ×1; neighbours 1 Li at 1.81 Å, 3 Ti at 1.97–2.02 Å
O ×1; neighbours 3 Ti at 1.93–1.98 Å
O ×1; neighbours 2 Li at 1.82–2.12 Å, 2 Ti at 1.89 Å
O ×1; neighbours 2 Li at 1.81–2.10 Å, 2 Ti at 1.86–1.91 Å
O ×1; neighbours 3 Ti at 1.95 Å
O ×1; neighbours 3 Ti at 1.92–2.04 Å
O ×1; neighbours 3 Ti at 1.95–1.97 Å
O ×1; neighbours 2 Ti at 1.87–1.91 Å, 2 Li at 1.99–2.12 Å
O ×1; neighbours 2 Ti at 1.83–1.94 Å, 2 Li at 2.00–2.05 Å
O ×1; neighbours 3 Ti at 1.87–2.03 Å
O ×1; neighbours 3 Ti at 1.92–2.14 Å, 1 Li at 1.97 Å
O ×1; neighbours 3 Ti at 1.94–2.06 Å, 1 Li at 1.97 Å
O ×1; neighbours 2 Ti at 1.93 Å, 3 Li at 2.00–2.22 Å
O ×1; neighbours 3 Ti at 1.91–2.07 Å, 1 Li at 1.94 Å
O ×1; neighbours 3 Ti at 1.89–2.00 Å
O ×1; neighbours 3 Ti at 1.95–2.02 Å, 1 Li at 1.97 Å
O ×1; neighbours 3 Ti at 1.96–2.09 Å, 1 Li at 2.03 Å
O ×1; neighbours 3 Ti at 1.90–2.05 Å
O ×1; neighbours 3 Ti at 1.93–2.01 Å
Volume 414.1 Å³ per formula unit, formation energy -121.62 eV per formula unit

---

Ce2Ru3CoGe4
Space group P-4m2 (No. 115), 10 atoms in the conventional cell
Cell: a = 4.198 Å, c = 10.078 Å
Ce ×2; neighbours 10 Ge at 3.24–3.72 Å, 6 Ru at 3.27–3.29 Å, 2 Co at 3.29 Å, 4 Ce at 4.20 Å
Co ×1; neighbours 4 Ge at 2.41 Å, 4 Ru at 2.97 Å, 4 Ce at 3.29 Å
Ge ×2; neighbours 2 Ru at 2.41 Å, 2 Co at 2.41 Å, 1 Ge at 2.65 Å, 5 Ce at 3.26–3.72 Å
Ge ×2; neighbours 4 Ru at 2.42 Å, 1 Ge at 2.65 Å, 5 Ce at 3.24–3.71 Å
Ru ×1; neighbours 4 Ge at 2.42 Å, 4 Ru at 2.97 Å, 4 Ce at 3.27 Å
Ru ×1; neighbours 4 Ge at 2.41 Å, 4 Co at 2.97 Å, 4 Ce at 3.29 Å
Ru ×1; neighbours 4 Ge at 2.42 Å, 4 Ru at 2.97 Å, 4 Ce at 3.27 Å
Volume 177.6 Å³ per formula unit, formation energy -7.31 eV per formula unit